Crystal structure (computed, from a machine-learned potential, ±0.05 eV per atom)

Mg14VC
Space group P1 (No. 1), 16 atoms in the conventional cell
Cell: a = 6.214 Å, b = 6.248 Å, c = 10.403 Å, α = 89.21 °, β = 80.93 °, γ = 60.44 °
Mg ×1 at 0.8336 0.0842 0.1153; neighbours 10 Mg at 3.03–3.22 Å, 2 V at 3.12–3.15 Å
Mg ×1 at 0.1752 0.6599 0.6174; neighbours 1 C at 2.17 Å, 10 Mg at 3.06–3.25 Å
Mg ×1 at 0.8323 0.5835 0.1209; neighbours 10 Mg at 3.05–3.27 Å, 2 V at 3.09–3.12 Å
Mg ×1 at 0.6744 0.6625 0.6182; neighbours 1 C at 2.18 Å, 10 Mg at 3.04–3.23 Å
Mg ×1 at 0.3357 0.0832 0.1150; neighbours 10 Mg at 3.03–3.22 Å, 2 V at 3.12 Å
Mg ×1 at 0.1706 0.1635 0.6269; neighbours 1 C at 2.18 Å, 10 Mg at 3.10–3.27 Å
Mg ×1 at 0.9287 0.7836 0.3579; neighbours 10 Mg at 3.05–3.21 Å, 1 V at 3.06 Å
Mg ×1 at 0.7549 0.8775 0.8551; neighbours 1 C at 2.20 Å, 11 Mg at 3.04–3.27 Å
Mg ×1 at 0.4174 0.2926 0.3567; neighbours 1 V at 3.04 Å, 10 Mg at 3.07–3.27 Å
Mg ×1 at 0.2484 0.3839 0.8695; neighbours 1 C at 2.21 Å, 10 Mg at 3.05–3.20 Å, 1 V at 3.09 Å
Mg ×1 at 0.4164 0.7867 0.3673; neighbours 11 Mg at 3.06–3.24 Å, 1 V at 3.15 Å
Mg ×1 at 0.2528 0.8692 0.8800; neighbours 1 V at 2.96 Å, 11 Mg at 3.03–3.25 Å
Mg ×1 at 0.9129 0.2837 0.3748; neighbours 11 Mg at 3.08–3.22 Å
Mg ×1 at 0.7464 0.3845 0.8706; neighbours 1 C at 2.21 Å, 10 Mg at 3.06–3.22 Å, 1 V at 3.06 Å
V ×1 at 0.3366 0.5825 0.1144; neighbours 12 Mg at 2.96–3.15 Å
C ×1 at 0.9637 0.5193 0.7401; neighbours 6 Mg at 2.17–2.21 Å
Volume 345.9 Å³ per formula unit, formation energy 2.76 eV per formula unit

Crystal structure (±1.2 kcal/mol per atom)

### Mg6VC
Space group Amm2 (No. 38), 16 atoms in the conventional cell
Cell: a = 3.085 Å, b = 9.783 Å, c = 10.415 Å
Mg ×4 at 0.0000 0.1544 0.6210
Mg ×2 at 0.0000 0.0000 0.3439
Mg ×4 at 0.5000 0.2626 0.3797
Mg ×2 at 0.5000 0.0000 0.0863
V ×2 at 0.0000 0.0000 0.8405
C ×2 at 0.5000 0.0000 0.7277
Volume 157.1 Å³ per formula unit, formation energy 37 kcal/mol